Relaxed crystal structures (computed, ±0.03 eV/atom)

### YMn3O6
Space group P-1 (No. 2), 40 atoms in the conventional cell
Cell: a = 6.024 Å, b = 6.092 Å, c = 14.698 Å, α = 82.84 °, β = 82.67 °, γ = 66.74 °
Y ×2 at 0.3425 0.3514 0.4324; neighbours 5 O at 2.10–2.72 Å
Y ×2 at 0.0381 0.0437 0.1208; neighbours 6 O at 2.06–3.05 Å
Mn ×2 at 0.6613 0.1561 0.6735; neighbours 6 O at 1.88–2.41 Å
Mn ×1 at 0.0000 0.5000 0.0000; neighbours 6 O at 1.91–2.31 Å
Mn ×2 at 0.1633 0.1707 0.6651; neighbours 6 O at 1.88–2.27 Å
Mn ×1 at 0.5000 0.5000 0.0000; neighbours 6 O at 2.15–2.30 Å
Mn ×1 at 0.0000 0.0000 0.5000; neighbours 6 O at 2.10–2.15 Å
Mn ×2 at 0.6844 0.6733 0.1712; neighbours 6 O at 1.86–2.00 Å
Mn ×2 at 0.1550 0.6660 0.6731; neighbours 6 O at 1.85–2.33 Å
Mn ×1 at 0.5000 0.0000 0.0000; neighbours 6 O at 1.91–2.34 Å
O ×2 at 0.3185 0.3428 0.5825; neighbours 3 Mn at 1.90–2.41 Å, 1 Y at 2.19 Å
O ×2 at 0.9997 0.0047 0.2622; neighbours 3 Mn at 1.88–2.17 Å, 1 Y at 2.06 Å
O ×2 at 0.7227 0.7231 0.9371; neighbours 3 Mn at 1.94–2.30 Å, 1 Y at 2.41 Å
O ×2 at 0.8778 0.2775 0.5935; neighbours 3 Mn at 1.95–2.15 Å, 1 Y at 2.14 Å
O ×2 at 0.5719 0.9297 0.2504; neighbours 3 Mn at 1.88–2.00 Å
O ×2 at 0.2155 0.5895 0.9104; neighbours 3 Mn at 1.91–2.15 Å, 1 Y at 2.18 Å
O ×2 at 0.2835 0.8555 0.5868; neighbours 3 Mn at 1.91–2.19 Å, 1 Y at 2.10 Å
O ×2 at 0.9499 0.5290 0.2406; neighbours 3 Mn at 1.85–2.27 Å
O ×2 at 0.5915 0.2073 0.9084; neighbours 3 Mn at 1.91–2.22 Å, 1 Y at 2.17 Å
O ×2 at 0.8303 0.8496 0.6142; neighbours 3 Mn at 1.99–2.15 Å, 1 Y at 2.11 Å
O ×2 at 0.5217 0.5324 0.2748; neighbours 3 Mn at 1.97–2.03 Å, 1 Y at 2.72 Å
O ×2 at 0.1557 0.1646 0.9172; neighbours 3 Mn at 1.92–2.34 Å, 2 Y at 2.19–3.05 Å
Volume 122.5 Å³ per formula unit, formation energy -2.381 eV/atom

### YMnO3
Space group Pnma (No. 62), 20 atoms in the conventional cell
Cell: a = 5.827 Å, b = 7.321 Å, c = 5.245 Å
Y ×4 at 0.5854 0.2500 0.5180; neighbours 8 O at 2.24–2.55 Å
Mn ×4 at 0.5000 0.0000 0.0000; neighbours 6 O at 1.90–2.22 Å
O ×4 at 0.9619 0.2500 0.3869; neighbours 2 Mn at 1.94 Å, 2 Y at 2.24–2.30 Å
O ×8 at 0.8280 0.0540 0.7993; neighbours 2 Mn at 1.90–2.22 Å, 3 Y at 2.29–2.55 Å
Volume 55.9 Å³ per formula unit, formation energy -3.076 eV/atom

### YMnO3
Space group P6_3/mmc (No. 194), 10 atoms in the conventional cell
Cell: a = 3.568 Å, c = 11.212 Å
Y ×2 at 0.0000 0.0000 0.5000; neighbours 8 O at 2.27–2.80 Å
Mn ×2 at 0.6667 0.3333 0.7500; neighbours 5 O at 1.86–2.06 Å
O ×4 at 0.3333 0.6667 0.4156; neighbours 1 Mn at 1.86 Å, 3 Y at 2.27 Å
O ×2 at 0.0000 0.0000 0.2500; neighbours 3 Mn at 2.06 Å, 2 Y at 2.80 Å
Volume 61.8 Å³ per formula unit, formation energy -3.055 eV/atom
Same arrangement of atoms: TmAlO3, NiYO3, EuGaO3, ErAlO3

### YMn2O4
Space group I4_1/a (No. 88), 28 atoms in the conventional cell, origin choice 2
Cell: a = 5.654 Å, c = 9.699 Å
Y ×4 at 0.0000 0.7500 0.3750; neighbours 8 O at 2.34–2.40 Å
Mn ×8 at 0.7500 0.7500 0.7500; neighbours 4 O at 1.90–1.93 Å
O ×16 at 0.1504 0.4543 0.8238; neighbours 2 Mn at 1.90–1.93 Å, 2 Y at 2.34–2.40 Å
Volume 77.5 Å³ per formula unit, formation energy -2.682 eV/atom
Same arrangement of atoms: CaCo2O4, Pd2US4, Pd2NdO4, Ag2CaO4

### Y2Mn3O9
Space group Pnma (No. 62), 56 atoms in the conventional cell
Cell: a = 15.702 Å, b = 7.382 Å, c = 5.147 Å
Y ×4 at 0.1869 0.2500 0.4854; neighbours 10 O at 2.24–3.05 Å
Y ×4 at 0.5111 0.2500 0.4917; neighbours 10 O at 2.24–2.93 Å
Mn ×4 at 0.5000 0.5000 0.0000; neighbours 6 O at 1.88–1.91 Å
Mn ×8 at 0.1671 0.5037 0.9970; neighbours 6 O at 1.87–1.93 Å
O ×8 at 0.4052 0.5594 0.7853; neighbours 2 Mn at 1.91–1.93 Å, 2 Y at 2.27–2.40 Å
O ×8 at 0.0642 0.5246 0.8073; neighbours 2 Mn at 1.88 Å, 2 Y at 2.25–2.42 Å
O ×8 at 0.7363 0.5401 0.7941; neighbours 2 Mn at 1.87–1.89 Å, 2 Y at 2.43–2.55 Å
O ×4 at 0.3427 0.7500 0.4109; neighbours 2 Mn at 1.93 Å, 3 Y at 2.24–2.99 Å
O ×4 at 0.0053 0.7500 0.4239; neighbours 2 Mn at 1.89 Å, 3 Y at 2.24–3.05 Å
O ×4 at 0.6680 0.7500 0.4225; neighbours 2 Mn at 1.87 Å, 2 Y at 2.33–2.85 Å
Volume 149.2 Å³ per formula unit, formation energy -2.565 eV/atom

### YMnO3
Space group P6_3cm (No. 185), 30 atoms in the conventional cell
Cell: a = 6.116 Å, c = 11.398 Å
Y ×4 at 0.3333 0.6667 0.7335; neighbours 7 O at 2.26–2.43 Å
Y ×2 at 0.0000 0.0000 0.2760; neighbours 7 O at 2.27–2.31 Å
Mn ×6 at 0.0000 0.3337 0.0014; neighbours 5 O at 1.87–2.06 Å
O ×4 at 0.3333 0.6667 0.5202; neighbours 3 Mn at 2.05 Å, 1 Y at 2.43 Å
O ×2 at 0.0000 0.0000 0.4785; neighbours 3 Mn at 2.06 Å, 1 Y at 2.31 Å
O ×6 at 0.0000 0.6408 0.3381; neighbours 1 Mn at 1.87 Å, 3 Y at 2.30 Å
O ×6 at 0.0000 0.6929 0.6648; neighbours 1 Mn at 1.87 Å, 3 Y at 2.26 Å
Volume 61.5 Å³ per formula unit, formation energy -3.075 eV/atom
Same arrangement of atoms: YGaO3, DyMnO3, HoMnO3, YFeO3